Relaxed crystal structures (calculated, from a machine-learned potential, ±3 kJ/mol per atom)

### Na9Fe10Si20O60
Space group P1 (No. 1), 99 atoms in the conventional cell
Cell: a = 9.601 Å, b = 10.191 Å, c = 11.075 Å, α = 95.09 °, β = 98.10 °, γ = 98.70 °
Na: neighbours 8 O at 2.34–2.87 Å
Fe: neighbours 6 O at 1.79–2.15 Å
Si: neighbours 4 O at 1.59–1.66 Å
O: neighbours 1 to 2 Si at 1.59–1.66 Å, 0 to 2 Fe at 1.79–2.15 Å, 0 to 2 Na at 2.34–2.87 Å
Volume 1053.8 Å³ per formula unit, formation energy -25606 kJ/mol

---

### NaFe2Si4O12
Space group P2 (No. 3), 38 atoms in the conventional cell
Cell: a = 5.278 Å, b = 8.647 Å, c = 9.299 Å, β = 103.96 °
Na ×1 at 0.5000 0.7037 0.5000
Na ×1 at 0.0000 0.2038 0.0000
Fe ×1 at 0.0000 0.9051 0.5000
Fe ×1 at 0.5000 0.3983 0.0000
Fe ×1 at 0.0000 0.6014 0.0000
Fe ×1 at 0.5000 0.1065 0.5000
Si ×2 at 0.2995 0.4119 0.2940
Si ×2 at 0.8040 0.9120 0.7979
Si ×2 at 0.8112 0.5910 0.2947
Si ×2 at 0.3065 0.0848 0.7935
O ×2 at 0.2122 0.4303 0.1103
O ×2 at 0.7245 0.9136 0.6192
O ×2 at 0.7456 0.5767 0.1106
O ×2 at 0.2311 0.0727 0.6146
O ×2 at 0.3125 0.2380 0.3469
O ×2 at 0.8221 0.7341 0.8679
O ×2 at 0.5797 0.4984 0.3452
O ×2 at 0.0818 0.9963 0.8577
O ×2 at 0.8059 0.7609 0.3570
O ×2 at 0.3144 0.2570 0.8606
O ×2 at 0.0944 0.5135 0.3585
O ×2 at 0.5859 0.0014 0.8608
Volume 205.9 Å³ per formula unit, formation energy -4702 kJ/mol